# Relaxed crystal structure (calculated, ±0.05 eV per atom)

CePdAs
Space group P6/mmm (No. 191), 6 atoms in the conventional cell
Cell: a = 4.485 Å, c = 7.514 Å
Ce ×2 at 0.0000 0.0000 0.2535; neighbours 6 Pd at 3.18 Å, 6 As at 3.21 Å, 8 Ce at 3.70–4.48 Å
As ×2 at 0.6667 0.3333 0.0000; neighbours 3 As at 2.59 Å, 6 Ce at 3.21 Å
Pd ×2 at 0.3333 0.6667 0.5000; neighbours 3 Pd at 2.59 Å, 6 Ce at 3.18 Å
Volume 65.4 Å³ per formula unit, formation energy -2.42 eV per formula unit